## Lowest-energy products of mixtures of solids, 0 K (calculated, machine-learned potential)

2 BBr3 + 3 Sn = 2 B + 3 SnBr2
Formation energies (eV): BBr3 -2.419; Sn 0.000; B 0.000; SnBr2 -2.507.
ΔE = 2×(0.000) + 3×(-2.507) − 2×(-2.419) − 3×(0.000) ≈ -2.68 ± 0.2 eV

RbCl + Zn: no products of lower energy found

SiCl4 + WCl6: no products of lower energy found

TcS2 + Hg: no products of lower energy found

2 AgCl + Sn = 2 Ag + SnCl2
Formation energies (eV): AgCl -1.32; Sn 0.00; Ag 0.00; SnCl2 -3.46.
ΔE = 2×(0.00) + 1×(-3.46) − 2×(-1.32) − 1×(0.00) = -0.82 ± 0.1 eV

TcI4 + MnI2: no products of lower energy found

LaN + Pm = La + PmN
Formation energies (eV): LaN -2.82; Pm 0.00; La 0.00; PmN -3.30.
ΔE = 1×(0.00) + 1×(-3.30) − 1×(-2.82) − 1×(0.00) = -0.48 ± 0.3 eV

GeS2 + EuS = EuGeS3
Formation energies (eV): GeS2 -1.32; EuS -4.96; EuGeS3 -6.47.
ΔE = 1×(-6.47) − 1×(-1.32) − 1×(-4.96) = -0.19 ± 0.11 eV

YbBr3 + ZrBr4: no products of lower energy found

8 GeF4 + 8 Ti = 5 Ge + Ge3F8 + 8 TiF3
Formation energies (eV): GeF4 -12.812; Ti 0.000; Ge 0.000; Ge3F8 -26.252; TiF3 -14.366.
ΔE = 5×(0.000) + 1×(-26.252) + 8×(-14.366) − 8×(-12.812) − 8×(0.000) ≈ -38.68 ± 0.8 eV


RbCl + Au: no products of lower energy found
SnS2 + Mo -> Sn + MoS2   -129 ± 13 kJ/mol
FeCl3 + Cu -> CuCl + FeCl2   -72 ± 10 kJ/mol
ThO2 + Pb: no products of lower energy found
RbF + Co: no products of lower energy found
Er2O3 + 2 Tm -> 2 Er + Tm2O3   -1 ± 13 kJ/mol